## Crystal structure (computed, machine-learned potential, ±5 kJ/mol per atom)

### CaCu4H2As4O26
Space group P-1 (No. 2), 37 atoms in the conventional cell
Cell: a = 6.274 Å, b = 8.001 Å, c = 9.720 Å, α = 85.74 °, β = 80.39 °, γ = 84.45 °
Ca ×1 at 0.5000 0.0000 0.0000
Cu ×2 at 0.6180 0.6321 0.5701
Cu ×2 at 0.0942 0.1026 0.5953
As ×2 at 0.0795 0.6279 0.6586
As ×2 at 0.5787 0.0747 0.6791
H ×2 at 0.2548 0.8276 0.7466
O ×2 at 0.9663 0.4860 0.7758
O ×2 at 0.3272 0.5680 0.5748
O ×2 at 0.9142 0.6802 0.5404
O ×2 at 0.1021 0.8101 0.7380
O ×2 at 0.6338 0.1841 0.8081
O ×2 at 0.8114 0.0417 0.5642
O ×2 at 0.3925 0.1721 0.5850
O ×2 at 0.4821 0.9010 0.7673
O ×2 at 0.9992 0.1910 0.7688
O ×2 at 0.6286 0.5402 0.7535
O ×2 at 0.0900 0.9692 0.9807
O ×2 at 0.7607 0.7136 0.9964
O ×2 at 0.7110 0.5755 0.0395
Volume 478.0 Å³ per formula unit, formation energy -2552 kJ/mol